## Crystal structures (computed, from a machine-learned potential, ±0.05 eV per atom)

Na3Pm
Space group P2_1/m (No. 11), 8 atoms in the conventional cell
Cell: a = 8.805 Å, b = 3.504 Å, c = 9.196 Å, β = 95.37 °
Na ×2 at 0.4261 0.7500 0.3323
Na ×2 at 0.9182 0.7500 0.8257
Na ×2 at 0.6742 0.2500 0.0867
Pm ×2 at 0.8452 0.7500 0.4288
Volume 141.3 Å³ per formula unit, formation energy 0.68 eV per formula unit

---

NaPmTe2
Space group Fm-3m (No. 225), 16 atoms in the conventional cell
Cell: a = 7.659 Å
Na ×4 at 0.5000 0.0000 0.0000
Pm ×4 at 0.5000 0.0000 0.5000
Te ×8 at 0.7500 0.2500 0.2500
Volume 112.3 Å³ per formula unit, formation energy -5.38 eV per formula unit
Same arrangement of atoms: BaHg2Pb, Mg2PmSc, TmCdHg2, CaLaAg2

---

## Crystal structures (±0.07 eV per atom)

### NaPrSe2
Space group R-3m (No. 166), 12 atoms in the conventional cell
Cell: a = 4.249 Å, c = 20.580 Å
Na ×3 at 0.3333 0.6667 0.1667
Pr ×3 at 0.0000 0.0000 0.0000
Se ×6 at 0.6667 0.3333 0.0795
Volume 107.3 Å³ per formula unit, formation energy -7.80 eV per formula unit
Same arrangement of atoms: AgSbS2, YScN2, NaErS2, LaEuS2

### NaPrTl2
Space group Fm-3m (No. 225), 16 atoms in the conventional cell
Cell: a = 7.548 Å
Na ×4 at 0.5000 0.5000 0.5000
Pr ×4 at 0.0000 0.0000 0.0000
Tl ×8 at 0.2500 0.2500 0.2500
Volume 107.5 Å³ per formula unit, formation energy -1.47 eV per formula unit
Same arrangement of atoms: CaCeCd2, Li2ScIn, Mg2CeEr, YbDyHg2

### Na3Pt
Space group Fm-3m (No. 225), 16 atoms in the conventional cell
Cell: a = 6.979 Å
Na ×8 at 0.7500 0.7500 0.2500
Na ×4 at 0.5000 0.0000 0.5000
Pt ×4 at 0.5000 0.5000 0.5000
Volume 85.0 Å³ per formula unit, formation energy 0.25 eV per formula unit
Same arrangement of atoms: Rb3Y, BaYb3, Mg3Ti, Cr3Ni

### Na4Pt
Space group P-1 (No. 2), 10 atoms in the conventional cell
Cell: a = 6.919 Å, b = 7.142 Å, c = 7.163 Å, α = 94.89 °, β = 118.09 °, γ = 103.04 °
Na ×2 at 0.1601 0.7203 0.5987
Na ×2 at 0.2610 0.3283 0.9453
Na ×2 at 0.6116 0.7120 0.5012
Na ×2 at 0.7588 0.1417 0.9118
Pt ×2 at 0.8936 0.5028 0.7913
Volume 148.3 Å³ per formula unit, formation energy 0.21 eV per formula unit

### NaPu
Space group R-3 (No. 148), 36 atoms in the conventional cell
Cell: a = 12.521 Å, c = 8.540 Å
Na ×18 at 0.8452 0.3988 0.9903
Pu ×18 at 0.9375 0.7133 0.0215
Volume 64.4 Å³ per formula unit, formation energy 0.98 eV per formula unit
Same arrangement of atoms: KPu

### Rb3Na
Space group P6_3/mmc (No. 194), 8 atoms in the conventional cell
Cell: a = 9.378 Å, c = 7.491 Å
Rb ×6 at 0.1723 0.3445 0.2500
Na ×2 at 0.3333 0.6667 0.7500
Volume 285.2 Å³ per formula unit, formation energy 0.09 eV per formula unit
Same arrangement of atoms: Ag3Si, Y3Ho, Yb3Er, Ca3Lu